# Relaxed crystal structures (calculated, machine-learned potential, ±0.05 eV/atom)

Rb3Si
Space group I4/mmm (No. 139), 8 atoms in the conventional cell
Cell: a = 6.136 Å, c = 8.912 Å
Rb ×4 at 0.0000 0.5000 0.2500; neighbours 4 Si at 3.79 Å, 10 Rb at 3.79–4.46 Å
Rb ×2 at 0.5000 0.5000 0.0000; neighbours 8 Rb at 3.79 Å
Si ×2 at 0.0000 0.0000 0.0000; neighbours 8 Rb at 3.79 Å
Volume 167.8 Å³ per formula unit, formation energy 0.345 eV/atom
Same arrangement of atoms: Rb3Yb

Rb3Sm
Space group I4/mmm (No. 139), 8 atoms in the conventional cell
Cell: a = 6.739 Å, c = 13.402 Å
Rb ×4 at 0.0000 0.5000 0.2500; neighbours 8 Rb at 4.75 Å, 4 Sm at 4.75 Å
Rb ×2 at 0.0000 0.0000 0.5000; neighbours 8 Rb at 4.75 Å, 4 Sm at 4.77 Å
Sm ×2 at 0.0000 0.0000 0.0000; neighbours 12 Rb at 4.75 Å
Volume 304.4 Å³ per formula unit, formation energy 0.228 eV/atom
Same arrangement of atoms: Eu3Hf, CuTl3, K3Pm, RuAu3

Rb3Sm
Space group Pm-3m (No. 221), 4 atoms in the conventional cell
Cell: a = 6.722 Å
Rb ×3 at 0.0000 0.5000 0.5000; neighbours 8 Rb at 4.75 Å, 4 Sm at 4.75 Å
Sm ×1 at 0.0000 0.0000 0.0000; neighbours 12 Rb at 4.75 Å
Volume 303.8 Å³ per formula unit, formation energy 0.226 eV/atom
Same arrangement of atoms: Al3As, NaPr3, Ni3Sn, Sr3Zr

RbSn3
Space group P6_3/mmc (No. 194), 8 atoms in the conventional cell
Cell: a = 7.596 Å, c = 5.411 Å
Rb ×2 at 0.3333 0.6667 0.7500; neighbours 12 Sn at 3.79–3.83 Å, 8 Rb at 5.15–5.41 Å
Sn ×6 at 0.1321 0.2641 0.2500; neighbours 6 Sn at 3.01–3.22 Å, 4 Rb at 3.79–3.83 Å
Volume 135.2 Å³ per formula unit, formation energy -0.136 eV/atom
Same arrangement of atoms: EuAg3, ErAl3

Rb3Sn
Space group Fm-3m (No. 225), 16 atoms in the conventional cell
Cell: a = 9.051 Å
Rb ×8 at 0.7500 0.7500 0.7500; neighbours 4 Sn at 3.92 Å, 10 Rb at 3.92–4.53 Å
Rb ×4 at 0.0000 0.0000 0.0000; neighbours 8 Rb at 3.92 Å
Sn ×4 at 0.0000 0.0000 0.5000; neighbours 8 Rb at 3.92 Å
Volume 185.4 Å³ per formula unit, formation energy -0.018 eV/atom
Same arrangement of atoms: Rb3Tl, MgEu3, Rb3Mo, Li3Ga

Rb2SnTe5
Space group I4/mcm (No. 140), 32 atoms in the conventional cell
Cell: a = 8.587 Å, c = 15.400 Å
Rb ×4 at 0.0000 0.0000 0.7500; neighbours 8 Te at 3.60 Å, 2 Rb at 3.85 Å, 4 Sn at 4.29 Å
Rb ×4 at 0.5000 0.5000 0.0000; neighbours 12 Te at 3.80–4.29 Å, 2 Rb at 3.85 Å
Sn ×4 at 0.5000 0.0000 0.7500; neighbours 4 Te at 2.77 Å, 4 Rb at 4.29 Å
Te ×16 at 0.3220 0.8220 0.6375; neighbours 1 Sn at 2.77 Å, 1 Te at 3.03 Å, 4 Rb at 3.60–3.80 Å
Te ×4 at 0.0000 0.5000 0.0000; neighbours 4 Te at 3.03 Å, 4 Rb at 4.29 Å
Volume 283.9 Å³ per formula unit, formation energy -0.635 eV/atom
Same arrangement of atoms: K2SnTe5

### Rb3Sr
Space group I4/mmm (No. 139), 8 atoms in the conventional cell
Cell: a = 6.815 Å, c = 13.453 Å
Rb ×4 at 0.0000 0.5000 0.2500
Rb ×2 at 0.0000 0.0000 0.5000
Sr ×2 at 0.0000 0.0000 0.0000
Volume 312.4 Å³ per formula unit, formation energy 0.114 eV/atom

### RbSr3
Space group Pm-3m (No. 221), 4 atoms in the conventional cell
Cell: a = 6.224 Å
Rb ×1 at 0.5000 0.5000 0.5000
Sr ×3 at 0.5000 0.0000 0.0000
Volume 241.1 Å³ per formula unit, formation energy 0.127 eV/atom

### RbSr3
Space group Fm-3m (No. 225), 16 atoms in the conventional cell
Cell: a = 9.852 Å
Rb ×4 at 0.5000 0.0000 0.5000
Sr ×8 at 0.2500 0.7500 0.7500
Sr ×4 at 0.0000 0.5000 0.0000
Volume 239.1 Å³ per formula unit, formation energy 0.128 eV/atom